Relaxed crystal structures (calculated, machine-learned potential, ±0.7 kcal/mol per atom)

### Ca2CoTaO6
Space group P2_1/m (No. 11), 20 atoms in the conventional cell
Cell: a = 5.433 Å, b = 7.584 Å, c = 5.607 Å, β = 90.26 °
Ca ×2 at 0.9874 0.7500 0.4564
Ca ×2 at 0.5135 0.7500 0.9371
Ta ×2 at 0.0000 0.0000 0.0000
Co ×2 at 0.5000 0.0000 0.5000
O ×4 at 0.1957 0.4510 0.2881
O ×4 at 0.7098 0.5449 0.1978
O ×2 at 0.9028 0.2500 0.9682
O ×2 at 0.4213 0.7500 0.5191
Volume 115.5 Å³ per formula unit, formation energy -646 kcal/mol

---

### Ca2CoTeO6
Space group P2_1/c (No. 14), 20 atoms in the conventional cell
Cell: a = 5.423 Å, b = 5.582 Å, c = 9.383 Å, β = 124.96 °
Ca ×4 at 0.2641 0.9474 0.7511
Co ×2 at 0.5000 0.0000 0.5000
Te ×2 at 0.0000 0.5000 0.5000
O ×4 at 0.7619 0.7171 0.9486
O ×4 at 0.6686 0.1910 0.9549
O ×4 at 0.8544 0.4683 0.2607
Volume 116.4 Å³ per formula unit, formation energy -520 kcal/mol

---

### CaCoTi2O7
Space group P2_1/c (No. 14), 88 atoms in the conventional cell
Cell: a = 7.171 Å, b = 14.383 Å, c = 10.449 Å, β = 109.31 °
Ca ×4 at 0.9392 0.5038 0.2361
Ca ×4 at 0.6299 0.8919 0.0307
Ti ×4 at 0.1461 0.8511 0.9976
Ti ×4 at 0.5798 0.0109 0.3365
Ti ×4 at 0.5130 0.7134 0.2038
Ti ×4 at 0.1704 0.1471 0.5933
Co ×4 at 0.3580 0.6765 0.8982
Co ×4 at 0.0047 0.7346 0.7096
O ×4 at 0.2707 0.9555 0.0061
O ×4 at 0.9782 0.8767 0.1032
O ×4 at 0.0158 0.8437 0.8138
O ×4 at 0.3975 0.2828 0.1079
O ×4 at 0.0068 0.2879 0.9492
O ×4 at 0.9199 0.3462 0.1441
O ×4 at 0.6271 0.4349 0.1850
O ×4 at 0.2598 0.4551 0.2446
O ×4 at 0.2190 0.4530 0.0019
O ×4 at 0.5434 0.8963 0.7994
O ×4 at 0.2759 0.7382 0.7418
O ×4 at 0.3750 0.7231 0.5197
O ×4 at 0.7433 0.7253 0.7057
O ×4 at 0.4436 0.8812 0.5628
Volume 127.1 Å³ per formula unit, formation energy -658 kcal/mol

---

### Ca3Co2V3O12
Space group I-4 (No. 82), 160 atoms in the conventional cell
Cell: a = 12.354 Å, c = 12.472 Å
Ca ×4 at 0.0000 0.5000 0.5013
Ca ×4 at 0.0000 0.0000 0.7499
Ca ×8 at 0.2491 0.6226 0.6249
Ca ×8 at 0.7555 0.8763 0.6242
V ×2 at 0.5000 0.0000 0.2500
V ×2 at 0.5000 0.5000 0.0000
V ×2 at 0.5000 0.5000 0.5000
V ×8 at 0.2511 0.8741 0.6259
V ×8 at 0.7503 0.6267 0.6238
V ×2 at 0.5000 0.0000 0.7500
Co ×8 at 0.7542 0.9988 0.8750
Co ×8 at 0.2507 0.0015 0.3755
O ×8 at 0.9628 0.6955 0.4663
O ×8 at 0.0403 0.8009 0.7817
O ×8 at 0.4605 0.3031 0.7807
O ×8 at 0.5551 0.0956 0.1544
O ×8 at 0.7876 0.3452 0.8217
O ×8 at 0.5398 0.1979 0.4713
O ×8 at 0.4468 0.4028 0.0949
O ×8 at 0.2123 0.1576 0.4302
O ×8 at 0.2845 0.6559 0.4282
O ×8 at 0.7138 0.8440 0.8189
O ×8 at 0.5566 0.4051 0.5947
O ×8 at 0.4486 0.0958 0.6632
Volume 238.0 Å³ per formula unit, formation energy -1212 kcal/mol

---

Relaxed crystal structure (±0.03 eV/atom)

Ca3Co2W2O12
Space group P1 (No. 1), 19 atoms in the conventional cell
Cell: a = 5.331 Å, b = 5.465 Å, c = 7.667 Å, α = 89.27 °, β = 89.95 °, γ = 89.92 °
Ca ×1 at 0.9808 0.9374 0.7476; neighbours 9 O at 2.32–3.03 Å
Ca ×1 at 0.5023 0.4565 0.7488; neighbours 10 O at 2.29–3.13 Å
Ca ×1 at 0.4944 0.5443 0.2475; neighbours 10 O at 2.31–3.02 Å
Co ×1 at 0.9874 0.4730 0.5032; neighbours 6 O at 1.78–2.16 Å
Co ×1 at 0.4736 0.9855 0.0018; neighbours 6 O at 1.76–2.15 Å
W ×1 at 0.4786 0.9964 0.4877; neighbours 6 O at 1.81–2.13 Å
W ×1 at 0.9916 0.4691 0.0056; neighbours 6 O at 1.82–2.12 Å
O ×1 at 0.7006 0.7265 0.5419; neighbours 1 W at 1.93 Å, 1 Co at 2.09 Å, 3 Ca at 2.40–2.71 Å
O ×1 at 0.7997 0.2067 0.9507; neighbours 1 W at 1.82 Å, 1 Co at 2.15 Å, 2 Ca at 2.36–2.59 Å
O ×1 at 0.3238 0.3107 0.4702; neighbours 1 W at 1.91 Å, 1 Co at 2.02 Å, 2 Ca at 2.31–2.48 Å
O ×1 at 0.2189 0.7848 0.0349; neighbours 1 Co at 1.76 Å, 1 W at 2.12 Å, 2 Ca at 2.55–2.67 Å
O ×1 at 0.2093 0.7991 0.4659; neighbours 1 W at 1.81 Å, 1 Co at 2.16 Å, 2 Ca at 2.60–2.66 Å
O ×1 at 0.3076 0.3173 0.0279; neighbours 1 W at 1.88 Å, 1 Co at 2.03 Å, 2 Ca at 2.33–2.49 Å
O ×1 at 0.7925 0.2173 0.5517; neighbours 1 Co at 1.78 Å, 1 W at 2.13 Å, 2 Ca at 2.35–2.53 Å
O ×1 at 0.7239 0.6969 0.9614; neighbours 1 W at 1.92 Å, 1 Co at 2.09 Å, 3 Ca at 2.42–2.64 Å
O ×1 at 0.0787 0.5245 0.7587; neighbours 1 W at 1.97 Å, 1 Co at 2.04 Å, 3 Ca at 2.29–3.10 Å
O ×1 at 0.4192 0.0238 0.7413; neighbours 1 W at 1.98 Å, 1 Co at 2.03 Å, 4 Ca at 2.39–3.13 Å
O ×1 at 0.9334 0.4789 0.2411; neighbours 1 W at 1.83 Å, 1 Co at 2.03 Å, 2 Ca at 2.37–3.01 Å
O ×1 at 0.5694 0.9955 0.2585; neighbours 1 W at 1.82 Å, 1 Co at 2.04 Å, 2 Ca at 2.50–3.02 Å
Volume 223.3 Å³ per formula unit, formation energy -2.361 eV/atom